# Relaxed crystal structures (computed, ±6 kJ/mol per atom)

### Cs2NaAuCl6
Space group Fm-3m (No. 225), 40 atoms in the conventional cell
Cell: a = 10.363 Å
Cs ×8 at 0.2500 0.7500 0.2500; neighbours 12 Cl at 3.67 Å
Na ×4 at 0.5000 0.5000 0.5000; neighbours 6 Cl at 2.71 Å
Au ×4 at 0.0000 0.5000 0.5000; neighbours 6 Cl at 2.47 Å
Cl ×24 at 0.2381 0.0000 0.0000; neighbours 1 Au at 2.47 Å, 1 Na at 2.71 Å, 4 Cs at 3.67 Å
Volume 278.2 Å³ per formula unit, formation energy -1375 kJ/mol

### Ti2NbPb
Space group P4/mmm (No. 123), 4 atoms in the conventional cell
Cell: a = 4.434 Å, c = 3.693 Å
Ti ×2 at 0.5000 0.0000 0.5000; neighbours 4 Pb at 2.88 Å, 4 Nb at 2.88 Å, 6 Ti at 3.13–3.69 Å
Nb ×1 at 0.0000 0.0000 0.0000; neighbours 8 Ti at 2.88 Å, 4 Pb at 3.13 Å, 2 Nb at 3.69 Å
Pb ×1 at 0.5000 0.5000 0.0000; neighbours 8 Ti at 2.88 Å, 4 Nb at 3.13 Å
Volume 72.6 Å³ per formula unit, formation energy -56 kJ/mol

### Na2WH2O4
Space group Pc (No. 7), 72 atoms in the conventional cell
Cell: a = 8.158 Å, b = 11.757 Å, c = 11.130 Å, β = 90.01 °
Na ×2 at 0.7498 0.4925 0.2499; neighbours 4 O at 2.32–2.37 Å
Na ×2 at 0.2504 0.0068 0.7501; neighbours 4 O at 2.32–2.37 Å
Na ×2 at 0.7501 0.0069 0.7501; neighbours 4 O at 2.32–2.37 Å
Na ×2 at 0.2497 0.4924 0.2500; neighbours 4 O at 2.32–2.37 Å
Na ×2 at 0.8047 0.7498 0.4997; neighbours 4 O at 2.27–2.31 Å
Na ×2 at 0.1954 0.7498 0.4994; neighbours 4 O at 2.27–2.31 Å
Na ×2 at 0.6954 0.7502 0.0002; neighbours 4 O at 2.27–2.31 Å
Na ×2 at 0.3046 0.7502 0.0002; neighbours 4 O at 2.27–2.31 Å
H ×2 at 0.9984 0.2962 0.2674
H ×2 at 0.0020 0.2031 0.7338
H ×2 at 0.5004 0.2048 0.7689
H ×2 at 0.4997 0.2955 0.2314
H ×2 at 0.5008 0.7413 0.2335
H ×2 at 0.4999 0.7584 0.7668
H ×2 at 0.9979 0.7581 0.7326
H ×2 at 0.0008 0.7415 0.2667
W ×2 at 0.9998 0.5225 0.9903; neighbours 4 O at 1.78 Å
W ×2 at 0.0002 0.9779 0.0097; neighbours 4 O at 1.78 Å
W ×2 at 0.5002 0.9776 0.4903; neighbours 4 O at 1.78 Å
W ×2 at 0.4999 0.5220 0.5096; neighbours 4 O at 1.78 Å
O ×2 at 0.6735 0.5934 0.5708; neighbours 1 W at 1.78 Å, 2 Na at 2.27–2.32 Å
O ×2 at 0.3266 0.9064 0.4288; neighbours 1 W at 1.78 Å, 2 Na at 2.27–2.32 Å
O ×2 at 0.8266 0.9067 0.0711; neighbours 1 W at 1.78 Å, 2 Na at 2.27–2.32 Å
O ×2 at 0.1733 0.5939 0.9290; neighbours 1 W at 1.78 Å, 2 Na at 2.27–2.32 Å
O ×2 at 0.9998 0.5321 0.1501; neighbours 1 W at 1.78 Å, 2 Na at 2.37 Å
O ×2 at 0.0002 0.9680 0.8500; neighbours 1 W at 1.78 Å, 2 Na at 2.37 Å
O ×2 at 0.5002 0.9678 0.6500; neighbours 1 W at 1.78 Å, 2 Na at 2.37 Å
O ×2 at 0.4998 0.5316 0.3498; neighbours 1 W at 1.78 Å, 2 Na at 2.37 Å
O ×2 at 0.3262 0.4067 0.0708; neighbours 1 W at 1.78 Å, 2 Na at 2.27–2.32 Å
O ×2 at 0.6737 0.0936 0.9289; neighbours 1 W at 1.78 Å, 2 Na at 2.27–2.32 Å
O ×2 at 0.1739 0.0931 0.5712; neighbours 1 W at 1.78 Å, 2 Na at 2.27–2.32 Å
O ×2 at 0.8263 0.4062 0.4289; neighbours 1 W at 1.78 Å, 2 Na at 2.27–2.32 Å
O ×2 at 0.9999 0.3794 0.9377; neighbours 1 W at 1.78 Å, 2 Na at 2.31 Å
O ×2 at 0.0001 0.1212 0.0619; neighbours 1 W at 1.78 Å, 2 Na at 2.31 Å
O ×2 at 0.5001 0.1209 0.4379; neighbours 1 W at 1.78 Å, 2 Na at 2.31 Å
O ×2 at 0.5000 0.3789 0.5623; neighbours 1 W at 1.78 Å, 2 Na at 2.31 Å
Volume 133.4 Å³ per formula unit, formation energy -1505 kJ/mol

### PuCo3
Space group R-3m (No. 166), 36 atoms in the conventional cell
Cell: a = 4.920 Å, c = 24.259 Å
Pu ×3 at 0.3333 0.6667 0.6667; neighbours 18 Co at 2.84–3.16 Å, 2 Pu at 3.40 Å
Pu ×6 at 0.6667 0.3333 0.4736; neighbours 12 Co at 2.84–3.05 Å, 4 Pu at 3.12–3.40 Å
Co ×3 at 0.0000 0.0000 0.5000; neighbours 6 Co at 2.50 Å, 6 Pu at 2.91 Å
Co ×6 at 0.6667 0.3333 0.6667; neighbours 9 Co at 2.44–2.84 Å, 3 Pu at 2.84 Å
Co ×18 at 0.1667 0.8333 0.4150; neighbours 7 Co at 2.44–2.50 Å, 5 Pu at 2.84–3.16 Å
Volume 56.5 Å³ per formula unit, formation energy -45 kJ/mol